# Crystal structures (calculated, ±5 kJ/mol per atom)

Ca3BiN
Space group Cm (No. 8), 10 atoms in the conventional cell
Cell: a = 8.770 Å, b = 8.447 Å, c = 6.092 Å, β = 93.62 °
Ca ×4 at 0.7007 0.7014 0.5953; neighbours 1 N at 2.16 Å, 2 Bi at 3.08–3.27 Å
Ca ×2 at 0.4041 0.0000 0.0011; neighbours 1 N at 2.17 Å, 2 Bi at 3.08–3.27 Å
Bi ×2 at 0.5068 0.0000 0.4946; neighbours 6 Ca at 3.08–3.27 Å
N ×2 at 0.1863 0.0000 0.8127; neighbours 3 Ca at 2.16 Å
Volume 225.2 Å³ per formula unit, formation energy -126 kJ/mol

Ho2C3
Space group I-43d (No. 220), 40 atoms in the conventional cell
Cell: a = 8.106 Å
Ho ×16 at 0.5507 0.5507 0.5507; neighbours 9 C at 2.47–2.78 Å, 11 Ho at 3.33–3.70 Å
C ×24 at 0.0000 0.2500 0.2923; neighbours 1 C at 1.34 Å, 6 Ho at 2.47–2.78 Å
Volume 66.6 Å³ per formula unit, formation energy -192 kJ/mol

TiIrGe
Space group Pnma (No. 62), 12 atoms in the conventional cell
Cell: a = 6.256 Å, b = 3.939 Å, c = 7.352 Å
Ti ×4 at 0.5266 0.7500 0.3135; neighbours 5 Ge at 2.70–2.76 Å, 6 Ir at 2.86–2.95 Å, 6 Ti at 3.26–3.94 Å
Ge ×4 at 0.7609 0.7500 0.6221; neighbours 4 Ir at 2.43–2.50 Å, 5 Ti at 2.70–2.76 Å
Ir ×4 at 0.6543 0.7500 0.9400; neighbours 4 Ge at 2.43–2.50 Å, 6 Ti at 2.86–2.95 Å, 2 Ir at 2.90 Å
Volume 45.3 Å³ per formula unit, formation energy -218 kJ/mol

CeTe3
Space group Cmcm (No. 63), 16 atoms in the conventional cell
Cell: a = 4.356 Å, b = 25.861 Å, c = 4.357 Å
Ce ×4 at 0.5000 0.1682 0.7500; neighbours 9 Te at 3.22–3.35 Å, 4 Ce at 4.36 Å
Te ×4 at 0.5000 0.0696 0.2500; neighbours 4 Te at 3.08 Å, 2 Ce at 3.35 Å
Te ×4 at 0.0000 0.0698 0.7500; neighbours 4 Te at 3.08 Å, 2 Ce at 3.35 Å
Te ×4 at 0.0000 0.2046 0.2500; neighbours 5 Ce at 3.22–3.29 Å
Volume 122.7 Å³ per formula unit, formation energy -463 kJ/mol

# Crystal structures (±0.07 eV per atom)

Mg14FeBO16
Space group Cm (No. 8), 64 atoms in the conventional cell
Cell: a = 11.984 Å, b = 11.854 Å, c = 4.173 Å, β = 90.52 °
Mg ×4; neighbours 6 O at 1.95–2.27 Å
Mg ×4; neighbours 6 O at 2.08–2.13 Å
Mg ×4; neighbours 6 O at 2.08–2.13 Å
Mg ×4; neighbours 6 O at 2.08–2.24 Å
Mg ×4; neighbours 6 O at 2.05–2.11 Å
Mg ×2; neighbours 6 O at 2.04–2.26 Å
Mg ×4; neighbours 6 O at 2.03–2.25 Å
Mg ×2; neighbours 6 O at 2.01–2.10 Å
Fe ×2; neighbours 6 O at 2.09–2.17 Å
B ×2; neighbours 3 O at 1.44–1.55 Å
O ×4; neighbours 5 Mg at 2.05–2.26 Å, 1 Fe at 2.14 Å
O ×4; neighbours 5 Mg at 1.95–2.10 Å
O ×4; neighbours 5 Mg at 2.01–2.09 Å, 1 Fe at 2.17 Å
O ×4; neighbours 1 B at 1.55 Å, 5 Mg at 2.08–2.27 Å
O ×2; neighbours 6 Mg at 2.09–2.13 Å
O ×4; neighbours 6 Mg at 2.08–2.13 Å
O ×2; neighbours 6 Mg at 2.09–2.11 Å
O ×2; neighbours 2 Fe at 2.09 Å, 4 Mg at 2.13 Å
O ×4; neighbours 6 Mg at 2.05–2.24 Å
O ×2; neighbours 1 B at 1.44 Å, 4 Mg at 2.09–2.19 Å
Volume 296.4 Å³ per formula unit, formation energy -91.09 eV per formula unit

ThPd3
Space group P6_3/mmc (No. 194), 16 atoms in the conventional cell
Cell: a = 5.818 Å, c = 9.823 Å
Th ×2; neighbours 12 Pd at 2.91–3.02 Å, 8 Th at 4.16–4.91 Å
Th ×2; neighbours 12 Pd at 2.91–2.98 Å, 6 Th at 4.16 Å
Pd ×6; neighbours 8 Pd at 2.79–3.03 Å, 4 Th at 2.91–3.02 Å
Pd ×6; neighbours 8 Pd at 2.91–2.96 Å, 4 Th at 2.91–2.98 Å
Volume 72.0 Å³ per formula unit, formation energy -3.90 eV per formula unit

HoPtAs
Space group P6_3/mmc (No. 194), 12 atoms in the conventional cell
Cell: a = 4.238 Å, c = 14.981 Å
Ho ×2; neighbours 6 As at 3.00 Å, 6 Pt at 3.17 Å, 8 Ho at 3.75–4.24 Å
Ho ×2; neighbours 6 Pt at 2.99 Å, 6 As at 3.16 Å, 8 Ho at 3.75–4.24 Å
As ×4; neighbours 3 Pt at 2.46 Å, 6 Ho at 3.00–3.16 Å
Pt ×4; neighbours 3 As at 2.46 Å, 6 Ho at 2.99–3.17 Å
Volume 58.2 Å³ per formula unit, formation energy -3.98 eV per formula unit